EO2, E = Si, Ge, Sn and Pb, space group Pbcn (No. 60) (computed, ±0.03 eV per atom)

| compound | a (Å) | b (Å) | c (Å) | E–O distance (Å) | formation energy from the elements (eV per formula unit) |
| --- | --- | --- | --- | --- | --- |
| SiO2 | 4.049 | 5.004 | 4.463 | 1.76 | -9.03 |
| GeO2 | 4.280 | 5.293 | 4.742 | 1.85 | -5.91 |
| SnO2 | 4.694 | 5.703 | 5.197 | 2.02 | -5.95 |
| PbO2 | 4.999 | 5.903 | 5.392 | 2.11 | -2.81 |

Ca2AgT, T = Ge, Sn and Pb, space group Fm-3m (No. 225) (±1.2 kcal/mol per atom)

compound  a (Å)  formation energy (kcal/mol)
Ca2AgGe   7.253  -41
Ca2AgSn   7.481  -48
Ca2AgPb   7.531  -45

Ca2LTl, L = Zn, Cd and Hg, space group Fm-3m (No. 225) (±5 kJ/mol per atom)

compound  a (Å)  L–Ca distance (Å)  energy of formation (kJ/mol)
Ca2ZnTl   7.501  3.25               -142
Ca2CdTl   7.618  3.30               -167
Ca2HgTl   7.560  3.27               -219

Ca2X3O8, X = Ti, Cr, Mn, Co and Ni, space group P6_3mc (No. 186) (±3 kJ/mol per atom)

| compound | a (Å) | c (Å) | X–O distance (Å) | formation energy (kJ/mol) |
| --- | --- | --- | --- | --- |
| Ca2Ti3O8 | 6.022 | 10.444 | 1.91 | -4131 |
| Ca2Cr3O8 | 5.888 | 10.455 | 1.87 | -3012 |
| Ca2Mn3O8 | 5.846 | 10.457 | 1.87 | -2879 |
| Ca2Co3O8 | 5.777 | 10.398 | 1.84 | -2098 |
| Ca2Ni3O8 | 5.776 | 10.379 | 1.86 | -1897 |

Ca2QN2, Q = V, Cr, Mn, Fe and Co, space group C2/m (No. 12) (±1.2 kcal/mol per atom)

compound	a (Å)	b (Å)	c (Å)	β (°)	Q–N distance (Å)	energy of formation (kcal/mol)
Ca2VN2	10.796	5.052	6.590	117.2	1.82	-107
Ca2CrN2	10.899	4.999	6.544	119.2	1.78	-90
Ca2MnN2	10.866	4.973	6.604	119.0	1.83	-90
Ca2FeN2	10.877	4.935	6.802	120.8	1.89	-86
Ca2CoN2	10.822	4.917	6.785	122.1	1.82	-74

Ca2JTa2O8, J = Ti, V, Mn, Fe, Co and Ni, space group C2/c (No. 15) (±0.7 kcal/mol per atom)

| compound | a (Å) | b (Å) | c (Å) | β (°) | volume per formula unit (Å³) | J–O distance (Å) | energy of formation (kcal/mol) |
| --- | --- | --- | --- | --- | --- | --- | --- |
| Ca2TiTa2O8 | 18.654 | 6.305 | 5.424 | 90.8 | 159.5 | 2.12 | -928 |
| Ca2VTa2O8 | 18.648 | 6.256 | 5.429 | 90.9 | 158.3 | 2.13 | -916 |
| Ca2MnTa2O8 | 18.878 | 6.322 | 5.436 | 91.5 | 162.2 | 2.14 | -918 |
| Ca2FeTa2O8 | 18.630 | 6.368 | 5.383 | 91.9 | 159.6 | 2.03 | -883 |
| Ca2CoTa2O8 | 18.635 | 6.244 | 5.411 | 91.4 | 157.4 | 2.08 | -872 |
| Ca2NiTa2O8 | 18.550 | 6.196 | 5.404 | 91.3 | 155.2 | 2.07 | -869 |